# Relaxed crystal structures (computed, ±5 kJ/mol per atom)

### MgTi3
Space group Imm2 (No. 44), 8 atoms in the conventional cell
Cell: a = 2.944 Å, b = 9.548 Å, c = 5.190 Å
Mg ×2 at 0.0000 0.5000 0.3280; neighbours 10 Ti at 2.93–3.04 Å, 2 Mg at 2.94 Å
Ti ×2 at 0.0000 0.0000 0.3402; neighbours 8 Ti at 2.92–2.98 Å, 4 Mg at 2.93–3.04 Å
Ti ×4 at 0.5000 0.7505 0.4992; neighbours 9 Ti at 2.92–2.98 Å, 3 Mg at 2.93–2.95 Å
Volume 72.9 Å³ per formula unit, formation energy 53 kJ/mol

### MgV2P2O10
Space group P-4 (No. 81), 15 atoms in the conventional cell
Cell: a = 6.065 Å, c = 5.265 Å
Mg ×1 at 0.0000 0.0000 0.0000; neighbours 4 O at 2.01 Å
V ×2 at 0.0000 0.5000 0.7550; neighbours 5 O at 1.59–2.00 Å
P ×1 at 0.5000 0.5000 0.5000; neighbours 4 O at 1.53 Å
P ×1 at 0.0000 0.0000 0.5000; neighbours 4 O at 1.53 Å
O ×4 at 0.7000 0.5648 0.6618; neighbours 1 P at 1.53 Å, 1 V at 1.92 Å
O ×4 at 0.9373 0.1816 0.6884; neighbours 1 P at 1.53 Å, 1 V at 2.00 Å, 1 Mg at 2.01 Å
O ×2 at 0.0000 0.5000 0.0579; neighbours 1 V at 1.59 Å
Volume 193.7 Å³ per formula unit, formation energy -3663 kJ/mol

### K6W4CO29
Space group P2_1/c (No. 14), 160 atoms in the conventional cell
Cell: a = 10.475 Å, b = 13.031 Å, c = 20.055 Å, β = 114.39 °
K ×4 at 0.0147 0.4669 0.2251; neighbours 12 O at 2.65–3.39 Å
K ×4 at 0.6011 0.5044 0.1216; neighbours 9 O at 2.63–3.20 Å
K ×4 at 0.8086 0.5441 0.4500; neighbours 9 O at 2.66–3.38 Å
K ×4 at 0.3857 0.4806 0.3805; neighbours 11 O at 2.60–3.38 Å
K ×4 at 0.8889 0.7458 0.1089; neighbours 10 O at 2.53–3.26 Å
K ×4 at 0.3100 0.7154 0.1536; neighbours 9 O at 2.64–3.22 Å
W ×4 at 0.0048 0.7619 0.4186; neighbours 7 O at 1.72–2.21 Å
W ×4 at 0.7612 0.7167 0.2570; neighbours 7 O at 1.72–2.28 Å
W ×4 at 0.1933 0.7250 0.3304; neighbours 7 O at 1.73–2.16 Å
W ×4 at 0.4282 0.7220 0.4985; neighbours 7 O at 1.72–2.22 Å
C ×4 at 0.0865 0.5345 0.3927; neighbours 3 O at 1.27–1.29 Å
O ×4 at 0.0893 0.7474 0.5264; neighbours 1 O at 1.47 Å, 1 W at 1.98 Å, 2 K at 2.69–3.16 Å
O ×4 at 0.9367 0.7339 0.4932; neighbours 1 O at 1.47 Å, 1 W at 1.94 Å, 2 K at 2.58–2.78 Å
O ×4 at 0.8238 0.5717 0.2622; neighbours 1 O at 1.50 Å, 1 W at 1.99 Å, 2 K at 2.77–2.95 Å
O ×4 at 0.8138 0.6257 0.1944; neighbours 1 O at 1.50 Å, 1 W at 1.96 Å, 3 K at 2.63–2.83 Å
O ×4 at 0.7703 0.8258 0.1931; neighbours 1 O at 1.49 Å, 1 W at 1.94 Å, 3 K at 2.63–2.84 Å
O ×4 at 0.7519 0.8688 0.2576; neighbours 1 O at 1.49 Å, 1 W at 1.99 Å, 2 K at 2.65–2.93 Å
O ×4 at 0.1064 0.6704 0.2294; neighbours 1 O at 1.47 Å, 1 W at 1.98 Å, 3 K at 2.73–3.14 Å
O ×4 at 0.2582 0.6495 0.2658; neighbours 1 O at 1.47 Å, 1 W at 1.96 Å, 3 K at 2.67–3.33 Å
O ×4 at 0.3662 0.5791 0.5076; neighbours 1 O at 1.49 Å, 1 W at 2.00 Å, 3 K at 2.75–2.93 Å
O ×4 at 0.3831 0.6468 0.5707; neighbours 1 O at 1.49 Å, 1 W at 1.96 Å, 3 K at 2.76–3.12 Å
O ×4 at 0.4196 0.8446 0.5522; neighbours 1 O at 1.49 Å, 1 W at 1.95 Å, 2 K at 2.69–2.83 Å
O ×4 at 0.4364 0.8721 0.4842; neighbours 1 O at 1.49 Å, 1 W at 1.98 Å, 2 K at 2.63–3.04 Å
O ×4 at 0.8086 0.7190 0.3591; neighbours 2 W at 1.90–1.98 Å, 1 K at 2.92 Å
O ×4 at 0.9957 0.7461 0.3162; neighbours 3 W at 1.99–2.28 Å, 1 K at 2.98 Å
O ×4 at 0.2021 0.7507 0.4311; neighbours 3 W at 1.98–2.22 Å
O ×4 at 0.0317 0.5932 0.4248; neighbours 1 C at 1.28 Å, 1 W at 2.21 Å, 2 K at 2.66–2.97 Å
O ×4 at 0.9891 0.8929 0.4126; neighbours 1 W at 1.72 Å, 1 K at 2.91 Å
O ×4 at 0.5844 0.6905 0.2217; neighbours 1 W at 1.72 Å, 2 K at 2.64–3.20 Å
O ×4 at 0.3880 0.6933 0.3979; neighbours 2 W at 1.92–1.97 Å, 1 K at 2.79 Å
O ×4 at 0.1475 0.5704 0.3533; neighbours 1 C at 1.29 Å, 1 W at 2.16 Å, 2 K at 2.60–2.72 Å
O ×4 at 0.2211 0.8502 0.3109; neighbours 1 W at 1.73 Å, 2 K at 2.69–2.73 Å
O ×4 at 0.6054 0.6978 0.5331; neighbours 1 W at 1.72 Å, 2 K at 2.82–2.88 Å
O ×4 at 0.0854 0.4378 0.4005; neighbours 1 C at 1.27 Å, 4 K at 2.53–3.38 Å
O ×4 at 0.5502 0.4162 0.2500; neighbours 1 O at 1.21 Å, 2 K at 3.06–3.22 Å
O ×4 at 0.7602 0.5660 0.9859; neighbours 1 O at 1.20 Å, 1 K at 3.26 Å
O ×4 at 0.0757 0.5879 0.0916; neighbours 3 K at 2.80–3.39 Å
O ×4 at 0.1378 0.6096 0.6340; neighbours 3 K at 2.82–3.08 Å
O ×4 at 0.5448 0.4874 0.2871; neighbours 1 O at 1.21 Å, 2 K at 2.98–3.38 Å
O ×4 at 0.6861 0.5774 0.9218; neighbours 1 O at 1.20 Å, 1 K at 2.96 Å
Volume 623.3 Å³ per formula unit, formation energy -5242 kJ/mol


# Relaxed crystal structure (±0.03 eV per atom)

Pr5Ru2O12
Space group C2/m (No. 12), 38 atoms in the conventional cell
Cell: a = 12.681 Å, b = 5.922 Å, c = 7.566 Å, β = 107.38 °
Pr ×4 at 0.8075 0.5000 0.6443; neighbours 7 O at 2.37–2.47 Å
Pr ×4 at 0.6909 0.0000 0.8344; neighbours 7 O at 2.36–2.47 Å
Pr ×2 at 0.0000 0.0000 0.5000; neighbours 6 O at 2.38 Å
Ru ×4 at 0.0000 0.7633 0.0000; neighbours 6 O at 1.94–2.04 Å
O ×8 at 0.8456 0.2495 0.4233; neighbours 4 Pr at 2.37–2.39 Å
O ×4 at 0.9994 0.0000 0.8155; neighbours 2 Ru at 1.98 Å, 1 Pr at 2.39 Å
O ×4 at 0.5000 0.0000 0.8265; neighbours 2 Ru at 2.04 Å, 2 Pr at 2.40–2.42 Å
O ×8 at 0.8396 0.2569 0.9203; neighbours 1 Ru at 1.94 Å, 3 Pr at 2.36–2.47 Å
Volume 271.1 Å³ per formula unit, formation energy -55.05 eV per formula unit